## Crystal structures (computed, ±5 kJ/mol per atom)

Mn5Si3
Space group P6_3/mcm (No. 193), 16 atoms in the conventional cell
Cell: a = 6.935 Å, c = 4.829 Å
Mn ×6 at 0.0000 0.7583 0.7500; neighbours 5 Si at 2.42–2.65 Å, 10 Mn at 2.90–2.95 Å
Mn ×4 at 0.3333 0.6667 0.5000; neighbours 8 Mn at 2.41–2.95 Å, 6 Si at 2.44 Å
Si ×6 at 0.4002 0.0000 0.7500; neighbours 9 Mn at 2.42–2.65 Å
Volume 100.6 Å³ per formula unit, formation energy −254 kJ/mol

---

Mn3Si
Space group Fm-3m (No. 225), 16 atoms in the conventional cell
Cell: a = 5.666 Å
Mn ×8 at 0.7500 0.7500 0.2500; neighbours 10 Mn at 2.45–2.83 Å, 4 Si at 2.45 Å
Mn ×4 at 0.0000 0.0000 0.0000; neighbours 8 Mn at 2.45 Å, 6 Si at 2.83 Å
Si ×4 at 0.0000 0.5000 0.0000; neighbours 14 Mn at 2.45–2.83 Å
Volume 45.5 Å³ per formula unit, formation energy −107 kJ/mol

---

SmMn2Si2
Space group I4/mmm (No. 139), 10 atoms in the conventional cell
Cell: a = 3.936 Å, c = 10.483 Å
Sm ×2 at 0.0000 0.0000 0.0000; neighbours 8 Si at 3.05 Å, 8 Mn at 3.28 Å, 4 Sm at 3.94 Å
Mn ×4 at 0.0000 0.5000 0.7500; neighbours 4 Si at 2.40 Å, 4 Mn at 2.78 Å, 4 Sm at 3.28 Å
Si ×4 at 0.0000 0.0000 0.6183; neighbours 4 Mn at 2.40 Å, 1 Si at 2.48 Å, 4 Sm at 3.05 Å
Volume 81.2 Å³ per formula unit, formation energy −309 kJ/mol

---

SmMnSi2
Space group Cmcm (No. 63), 16 atoms in the conventional cell
Cell: a = 4.007 Å, b = 17.413 Å, c = 3.959 Å
Sm ×4 at 0.0000 0.1005 0.7500; neighbours 10 Si at 3.03–3.10 Å, 4 Mn at 3.27 Å, 6 Sm at 3.96–4.02 Å
Mn ×4 at 0.5000 0.2499 0.7500; neighbours 4 Si at 2.38–2.40 Å, 4 Mn at 2.82 Å, 4 Sm at 3.27 Å
Si ×4 at 0.0000 0.3260 0.7500; neighbours 4 Mn at 2.38–2.40 Å, 1 Si at 2.41 Å, 4 Sm at 3.09 Å
Si ×4 at 0.0000 0.4643 0.7500; neighbours 3 Si at 2.34–2.41 Å, 6 Sm at 3.03–3.10 Å
Volume 69.0 Å³ per formula unit, formation energy −259 kJ/mol

---

TaMn2Si
Space group P4/mmm (No. 123), 4 atoms in the conventional cell
Cell: a = 4.062 Å, c = 3.085 Å
Ta ×1 at 0.0000 0.0000 0.0000; neighbours 8 Mn at 2.55 Å, 4 Si at 2.87 Å, 6 Ta at 3.09–4.06 Å
Mn ×2 at 0.5000 0.0000 0.5000; neighbours 4 Si at 2.55 Å, 4 Ta at 2.55 Å, 6 Mn at 2.87–3.09 Å
Si ×1 at 0.5000 0.5000 0.0000; neighbours 8 Mn at 2.55 Å, 4 Ta at 2.87 Å
Volume 50.9 Å³ per formula unit, formation energy −116 kJ/mol

---

Ta3Mn8Si
Space group P3m1 (No. 156), 12 atoms in the conventional cell
Cell: a = 4.775 Å, c = 7.815 Å
Ta ×1 at 0.0000 0.0000 0.4406; neighbours 12 Mn at 2.75–2.80 Å, 3 Si at 2.91 Å, 1 Ta at 2.94 Å
Ta ×1 at 0.0000 0.0000 0.0643; neighbours 12 Mn at 2.79–2.82 Å, 4 Ta at 2.94–2.97 Å
Ta ×1 at 0.3333 0.6667 0.9238; neighbours 12 Mn at 2.76–2.89 Å, 1 Si at 2.83 Å, 3 Ta at 2.97 Å
Mn ×1 at 0.6667 0.3333 0.5027; neighbours 6 Mn at 2.38–2.42 Å, 3 Si at 2.79 Å, 3 Ta at 2.80 Å
Mn ×1 at 0.6667 0.3333 0.0067; neighbours 6 Mn at 2.40–2.47 Å, 6 Ta at 2.79–2.83 Å
Mn ×3 at 0.8380 0.6760 0.7472; neighbours 6 Mn at 2.32–2.47 Å, 4 Ta at 2.75–2.82 Å, 2 Si at 2.80 Å
Mn ×3 at 0.4930 0.9860 0.2530; neighbours 6 Mn at 2.29–2.49 Å, 1 Si at 2.75 Å, 5 Ta at 2.80–2.89 Å
Si ×1 at 0.3333 0.6667 0.5611; neighbours 12 Mn at 2.75–2.80 Å, 4 Ta at 2.83–2.91 Å
Volume 154.3 Å³ per formula unit, formation energy −185 kJ/mol

## Crystal structure (±1.2 kcal/mol per atom)

Ta2Mn4Si5
Space group Ibam (No. 72), 44 atoms in the conventional cell
Cell: a = 7.313 Å, b = 16.587 Å, c = 5.230 Å
Ta ×8 at 0.0000 0.3140 0.2500; neighbours 6 Si at 2.58–2.61 Å, 4 Ta at 2.62–4.23 Å, 6 Mn at 3.01–3.19 Å
Mn ×8 at 0.6160 0.3538 0.0000; neighbours 7 Si at 2.51–2.88 Å, 6 Mn at 2.99–3.65 Å, 4 Ta at 3.17–3.19 Å
Mn ×8 at 0.2491 0.0657 0.5000; neighbours 7 Si at 2.36–2.85 Å, 6 Mn at 2.99–3.65 Å, 2 Ta at 3.01 Å
Si ×8 at 0.9038 0.4410 0.0000; neighbours 5 Mn at 2.36–2.85 Å, 1 Si at 2.41 Å, 2 Ta at 2.58 Å
Si ×8 at 0.6963 0.2909 0.5000; neighbours 5 Mn at 2.41–2.88 Å, 4 Ta at 2.61 Å
Si ×4 at 0.5000 0.5000 0.7500; neighbours 8 Mn at 2.49–2.88 Å, 2 Si at 2.62 Å
Volume 158.6 Å³ per formula unit, formation energy −58 kcal/mol